## Relaxed crystal structures (computed, ±3 kJ/mol per atom)

### KS
Space group P-62m (No. 189), 12 atoms in the conventional cell
Cell: a = 8.418 Å, c = 5.792 Å
K ×3; neighbours 6 S at 3.20–3.27 Å
K ×3; neighbours 6 S at 3.11–3.17 Å
S ×4; neighbours 1 S at 2.14 Å, 6 K at 3.11–3.27 Å
S ×2; neighbours 1 S at 2.13 Å, 6 K at 3.17–3.20 Å
Volume 59.3 Å³ per formula unit, formation energy −217 kJ/mol

---

### KSb5S8
Space group Pc (No. 7), 56 atoms in the conventional cell
Cell: a = 8.064 Å, b = 19.312 Å, c = 11.918 Å, β = 130.77 °
K ×2; neighbours 9 S at 3.11–3.91 Å
K ×2; neighbours 9 S at 3.24–3.71 Å
Sb ×2; neighbours 4 S at 2.46–2.76 Å
Sb ×2; neighbours 3 S at 2.43–2.51 Å
Sb ×2; neighbours 3 S at 2.44–2.50 Å
Sb ×2; neighbours 3 S at 2.43–2.52 Å
Sb ×2; neighbours 4 S at 2.41–2.90 Å
Sb ×2; neighbours 3 S at 2.42–2.52 Å
Sb ×2; neighbours 3 S at 2.50 Å
Sb ×2; neighbours 4 S at 2.47–2.77 Å
Sb ×2; neighbours 3 S at 2.45–2.55 Å
Sb ×2; neighbours 5 S at 2.44–2.73 Å
S ×2; neighbours 2 Sb at 2.43–2.52 Å, 2 K at 3.21–3.41 Å
S ×2; neighbours 2 Sb at 2.50 Å, 1 K at 3.75 Å
S ×2; neighbours 2 Sb at 2.48 Å, 2 K at 3.22–3.28 Å
S ×2; neighbours 2 Sb at 2.47–2.52 Å, 2 K at 3.29–3.35 Å
S ×2; neighbours 2 Sb at 2.43–2.77 Å, 1 K at 3.33 Å
S ×2; neighbours 2 Sb at 2.46–2.61 Å
S ×2; neighbours 2 Sb at 2.41–2.76 Å, 1 K at 3.91 Å
S ×2; neighbours 2 Sb at 2.50 Å, 1 K at 3.15 Å
S ×2; neighbours 2 Sb at 2.46–2.51 Å, 1 K at 3.24 Å
S ×2; neighbours 3 Sb at 2.50–2.90 Å, 1 K at 3.30 Å
S ×2; neighbours 2 Sb at 2.48 Å, 2 K at 3.27–3.31 Å
S ×2; neighbours 3 Sb at 2.51–2.72 Å, 1 K at 3.71 Å
S ×2; neighbours 2 Sb at 2.44–2.55 Å
S ×2; neighbours 2 Sb at 2.45–2.65 Å, 1 K at 3.53 Å
S ×2; neighbours 3 Sb at 2.44–2.73 Å, 1 K at 3.14 Å
S ×2; neighbours 2 Sb at 2.42–2.73 Å, 1 K at 3.11 Å
Volume 351.4 Å³ per formula unit, formation energy −637 kJ/mol

---

### K2Sb4S7
Space group C2/c (No. 15), 52 atoms in the conventional cell
Cell: a = 9.915 Å, b = 7.905 Å, c = 17.549 Å, β = 95.80 °
K ×8; neighbours 8 S at 3.16–3.52 Å
Sb ×8; neighbours 4 S at 2.42–2.73 Å
Sb ×8; neighbours 3 S at 2.42–2.53 Å
S ×8; neighbours 2 Sb at 2.45–2.50 Å, 3 K at 3.16–3.40 Å
S ×8; neighbours 2 Sb at 2.42–2.73 Å, 2 K at 3.19–3.23 Å
S ×4; neighbours 2 Sb at 2.53 Å, 4 K at 3.49–3.52 Å
S ×8; neighbours 2 Sb at 2.42–2.70 Å, 1 K at 3.17 Å
Volume 342.1 Å³ per formula unit, formation energy −811 kJ/mol

---

### K3SbS3
Space group P2_13 (No. 198), 28 atoms in the conventional cell
Cell: a = 9.365 Å
K ×4; neighbours 6 S at 3.12–3.27 Å
K ×4; neighbours 6 S at 3.11–3.28 Å
K ×4; neighbours 6 S at 3.40–3.42 Å
Sb ×4; neighbours 3 S at 2.42 Å
S ×12; neighbours 1 Sb at 2.42 Å, 6 K at 3.11–3.42 Å
Volume 205.3 Å³ per formula unit, formation energy −779 kJ/mol

---

### K2SnS3
Space group P-1 (No. 2), 12 atoms in the conventional cell
Cell: a = 6.619 Å, b = 7.364 Å, c = 8.142 Å, α = 75.75 °, β = 73.91 °, γ = 67.48 °
K ×2; neighbours 7 S at 3.22–3.82 Å
K ×2; neighbours 7 S at 3.13–3.77 Å
Sn ×2; neighbours 4 S at 2.33–2.46 Å
S ×2; neighbours 1 Sn at 2.33 Å, 5 K at 3.22–3.42 Å
S ×2; neighbours 1 Sn at 2.33 Å, 5 K at 3.13–3.42 Å
S ×2; neighbours 2 Sn at 2.44–2.46 Å, 4 K at 3.23–3.82 Å
Volume 173.9 Å³ per formula unit, formation energy −638 kJ/mol

---

### KSnS2
Space group R-3m (No. 166), 12 atoms in the conventional cell
Cell: a = 3.939 Å, c = 22.052 Å
K ×3; neighbours 6 S at 3.15 Å
Sn ×3; neighbours 6 S at 2.72 Å
S ×6; neighbours 3 Sn at 2.72 Å, 3 K at 3.15 Å
Volume 98.8 Å³ per formula unit, formation energy −311 kJ/mol

* * *

## Relaxed crystal structure (±0.7 kcal/mol per atom)

K6Sn2S7
Space group P2_12_12_1 (No. 19), 60 atoms in the conventional cell
Cell: a = 9.570 Å, b = 12.871 Å, c = 14.359 Å
K ×4 at 0.9764 0.3430 0.1915
K ×4 at 0.7358 0.3684 0.9134
K ×4 at 0.7509 0.3886 0.6226
K ×4 at 0.5551 0.3160 0.3902
K ×4 at 0.6647 0.1656 0.1323
K ×4 at 0.6424 0.0622 0.5803
Sn ×4 at 0.9331 0.1060 0.8494
Sn ×4 at 0.8733 0.1110 0.3789
S ×4 at 0.6211 0.0807 0.3556
S ×4 at 0.9771 0.0911 0.2322
S ×4 at 0.5306 0.0069 0.9888
S ×4 at 0.6655 0.4015 0.2043
S ×4 at 0.7854 0.1947 0.7452
S ×4 at 0.9301 0.1822 0.9984
S ×4 at 0.8826 0.2833 0.4366
Volume 442.2 Å³ per formula unit, formation energy -412 kcal/mol